## Crystal structures (calculated, machine-learned potential, ±0.05 eV/atom)

NaTi3TaP6O24
Space group P3 (No. 143), 105 atoms in the conventional cell
Cell: a = 8.494 Å, c = 21.880 Å
Na ×1 at 0.6667 0.3333 0.9976
Na ×1 at 0.3333 0.6667 0.8342
Na ×1 at 0.3333 0.6667 0.3316
Ta ×1 at 0.6667 0.3333 0.6450
Ta ×1 at 0.6667 0.3333 0.1442
Ta ×1 at 0.0000 0.0000 0.5228
Ti ×1 at 0.6667 0.3333 0.3573
Ti ×1 at 0.6667 0.3333 0.8579
Ti ×1 at 0.3333 0.6667 0.6899
Ti ×1 at 0.3333 0.6667 0.1875
Ti ×1 at 0.3333 0.6667 0.9762
Ti ×1 at 0.3333 0.6667 0.4753
Ti ×1 at 0.0000 0.0000 0.0242
Ti ×1 at 0.0000 0.0000 0.3072
Ti ×1 at 0.0000 0.0000 0.8104
P ×3 at 0.9571 0.3376 0.2521
P ×3 at 0.9562 0.6214 0.7531
P ×3 at 0.6128 0.6685 0.5836
P ×3 at 0.6179 0.9495 0.0816
P ×3 at 0.2861 0.0019 0.9175
P ×3 at 0.2842 0.2882 0.4130
O ×3 at 0.8735 0.3856 0.3048
O ×3 at 0.8643 0.5073 0.8095
O ×3 at 0.4656 0.2987 0.6969
O ×3 at 0.4735 0.1499 0.1928
O ×3 at 0.5362 0.7136 0.6392
O ×3 at 0.5224 0.8482 0.1398
O ×3 at 0.1308 0.6273 0.0258
O ×3 at 0.1395 0.4941 0.5258
O ×3 at 0.2001 0.0312 0.9741
O ×3 at 0.1930 0.1822 0.4721
O ×3 at 0.7932 0.9474 0.3599
O ×3 at 0.8079 0.8197 0.8599
O ×3 at 0.7182 0.1768 0.4050
O ×3 at 0.6836 0.5200 0.9134
O ×3 at 0.6181 0.4928 0.5943
O ×3 at 0.6547 0.1468 0.0870
O ×3 at 0.3792 0.5138 0.7441
O ×3 at 0.3361 0.8471 0.2443
O ×3 at 0.2946 0.8257 0.9221
O ×3 at 0.3266 0.4843 0.4209
O ×3 at 0.0462 0.8429 0.0754
O ×3 at 0.0126 0.1912 0.5753
O ×3 at 0.9464 0.1549 0.2597
O ×3 at 0.9908 0.8126 0.7588
Volume 455.7 Å³ per formula unit, formation energy -2.814 eV/atom
Same arrangement of atoms: NaSn3TaP6O24, NaHf3NbP6O24

NaGaH8N2F6
Space group Fm-3m (No. 225), 72 atoms in the conventional cell
Cell: a = 8.442 Å
Na ×4 at 0.5000 0.0000 0.0000
Ga ×4 at 0.0000 0.0000 0.0000
H ×32 at 0.8196 0.3196 0.6804
N ×8 at 0.7500 0.2500 0.7500
F ×24 at 0.0000 0.2768 0.5000
Volume 150.4 Å³ per formula unit, formation energy -1.633 eV/atom
Same arrangement of atoms: KWH8N2F6, NaAlH8N2F6

LiInSe2
Space group P4/mmm (No. 123), 4 atoms in the conventional cell
Cell: a = 3.933 Å, c = 5.357 Å
Li ×1 at 0.0000 0.0000 0.0000
In ×1 at 0.5000 0.5000 0.5000
Se ×1 at 0.0000 0.0000 0.5000
Se ×1 at 0.5000 0.5000 0.0000
Volume 82.8 Å³ per formula unit, formation energy -0.833 eV/atom
Same arrangement of atoms: LiDyS2, MnGeTe2, AgHoSe2, ThUSe2